Average K voltages between lowest structures, 0 K (calculated)

composition without K,step,K per unit of it,voltage against K metal (V),± (V)
CuSe,CuSe to KCu2Se2,0 to 0.5,2.41,0.12
CuSe,KCu2Se2 to KCuSe,0.5 to 1,1.93,0.13
Cu4Se3,KCu4Se3 to K3Cu8Se6,1 to 1.5,2.35,0.17
FeSe,FeSe to K3Fe8Se8,0 to 0.38,2.08,0.13
FeSe,K3Fe8Se8 to K2Fe5Se5,0.38 to 0.4,2.08,0.7
FeSe,K2Fe5Se5 to KFe2Se2,0.4 to 0.5,1.99,0.2

* * *

Average K voltages between lowest structures, 0 K (±0.12 V)

composition without K	step	K per unit of it	voltage against K metal (V)
FeSe2	FeSe2 to K3Fe2Se4	0 to 1.5	2.08
MnSe2	MnSe2 to K2MnSe2	0 to 2	2.17
NbSe2	NbSe2 to K2Nb3Se6	0 to 0.67	2.19
NbSe2	K2Nb3Se6 to KNbSe2	0.67 to 1	1.02

* * *

Average K voltages between lowest structures, 0 K (±0.14 V)

{"composition without K": "NbSe4", "step": "NbSe4 to K3NbSe4", "K per unit of it": "0 to 3", "voltage against K metal (V)": "2.32"}
{"composition without K": "Nb3Se4", "step": "Nb3Se4 to KNb6Se8", "K per unit of it": "0 to 0.5", "voltage against K metal (V)": "1.96"}